# Crystal structure (computed, from a machine-learned potential, ±0.7 kcal/mol per atom)

Li3Co2MnO6
Space group C2/m (No. 12), 24 atoms in the conventional cell
Cell: a = 4.976 Å, b = 2.807 Å, c = 14.094 Å, β = 91.51 °
Li ×4 at 0.1844 0.5000 0.3266; neighbours 6 O at 2.07–2.13 Å
Li ×2 at 0.5000 0.5000 0.0000; neighbours 6 O at 2.08–2.12 Å
Mn ×2 at 0.0000 0.0000 0.5000; neighbours 6 O at 1.92–2.18 Å, 2 Mn at 2.81 Å
Co ×4 at 0.1566 0.5000 0.8365; neighbours 6 O at 1.92 Å
O ×4 at 0.1337 0.5000 0.5811; neighbours 3 Mn at 1.92–2.18 Å, 3 Li at 2.08–2.10 Å
O ×4 at 0.3302 0.0000 0.9079; neighbours 3 Co at 1.92 Å, 3 Li at 2.08–2.12 Å
O ×4 at 0.0171 0.0000 0.2350; neighbours 3 Co at 1.92 Å, 3 Li at 2.07–2.13 Å
Volume 98.4 Å³ per formula unit, formation energy -524 kcal/mol


# Crystal structures (±0.05 eV/atom)

### MoCl3
Space group C2/m (No. 12), 16 atoms in the conventional cell
Cell: a = 6.074 Å, b = 9.693 Å, c = 6.291 Å, β = 107.78 °
Mo ×4 at 0.0000 0.1390 0.0000
Cl ×4 at 0.7540 0.5000 0.2748
Cl ×8 at 0.7612 0.3303 0.7772
Volume 88.2 Å³ per formula unit, formation energy −1.075 eV/atom

### Na6WN4
Space group P4_2/nmc (No. 137), 22 atoms in the conventional cell, origin choice 2
Cell: a = 7.428 Å, c = 5.743 Å
Na ×4 at 0.7500 0.7500 0.3765
Na ×8 at 0.4555 0.9555 0.2500
W ×2 at 0.7500 0.2500 0.2500
N ×8 at 0.7500 0.0331 0.0741
Volume 158.4 Å³ per formula unit, formation energy −0.315 eV/atom
Same arrangement of atoms: Na6CrN4, Na6ReN4, Li6N4S, Na6RuN4

### Mg14CoBO16
Space group Pmm2 (No. 25), 32 atoms in the conventional cell
Cell: a = 8.257 Å, b = 8.485 Å, c = 4.204 Å
Mg ×1 at 0.0000 0.5000 0.9996
Mg ×1 at 0.5000 0.5000 0.9970
Mg ×2 at 0.2551 0.0000 0.4927
Mg ×2 at 0.2488 0.5000 0.5001
Mg ×2 at 0.0000 0.2447 0.4998
Mg ×2 at 0.5000 0.2550 0.4950
Mg ×4 at 0.2569 0.2508 0.0006
Co ×1 at 0.0000 0.0000 0.9949
B ×1 at 0.5000 0.0000 0.9099
O ×2 at 0.0000 0.2460 0.9996
O ×2 at 0.5000 0.2684 0.9964
O ×4 at 0.2508 0.2448 0.5010
O ×1 at 0.0000 0.0000 0.4954
O ×1 at 0.5000 0.0000 0.5779
O ×1 at 0.0000 0.5000 0.4996
O ×1 at 0.5000 0.5000 0.4970
O ×2 at 0.3380 0.0000 0.0275
O ×2 at 0.2456 0.5000 0.0000
Volume 294.5 Å³ per formula unit, formation energy −2.877 eV/atom

### Mg2Si3
Space group Cm (No. 8), 40 atoms in the conventional cell
Cell: a = 11.755 Å, b = 3.534 Å, c = 17.849 Å, β = 97.69 °
Mg ×2 at 0.1666 0.0000 0.2055
Mg ×2 at 0.3779 0.0000 0.7534
Mg ×2 at 0.9997 0.0000 0.0591
Mg ×2 at 0.1233 0.5000 0.9448
Mg ×2 at 0.1413 0.5000 0.7645
Mg ×2 at 0.3681 0.5000 0.2924
Mg ×2 at 0.4121 0.0000 0.5697
Mg ×2 at 0.0295 0.0000 0.4382
Si ×2 at 0.2321 0.0000 0.0566
Si ×2 at 0.3629 0.0000 0.9636
Si ×2 at 0.3170 0.5000 0.1416
Si ×2 at 0.3327 0.5000 0.8753
Si ×2 at 0.2680 0.5000 0.6503
Si ×2 at 0.0636 0.5000 0.3170
Si ×2 at 0.1644 0.5000 0.5283
Si ×2 at 0.3044 0.5000 0.4433
Si ×2 at 0.1085 0.0000 0.6152
Si ×2 at 0.2188 0.0000 0.3569
Si ×2 at 0.4736 0.0000 0.1851
Si ×2 at 0.0227 0.0000 0.8391
Volume 91.9 Å³ per formula unit, formation energy 0.145 eV/atom

### Na15Ca8Ta4P15S3O72
Space group P1 (No. 1), 117 atoms in the conventional cell
Cell: a = 8.955 Å, b = 8.976 Å, c = 22.062 Å, α = 90.15 °, β = 90.24 °, γ = 119.91 °
Na: neighbours 6 to 9 O at 2.19–3.04 Å
Ca: neighbours 6 to 8 O at 2.19–3.14 Å
Ta: neighbours 6 O at 1.89–2.09 Å
P: neighbours 4 O at 1.48–1.62 Å
S: neighbours 4 O at 1.44–1.52 Å
O: neighbours 0 to 1 P at 1.48–1.62 Å, 0 to 3 Na at 2.19–3.04 Å, 0 to 2 Ca at 2.19–3.14 Å, 0 to 1 S at 1.44–1.52 Å, 0 to 1 Ta at 1.89–2.09 Å
Volume 1537.1 Å³ per formula unit, formation energy −2.719 eV/atom

### Li3Co2Si2O8
Space group P2_1 (No. 4), 30 atoms in the conventional cell
Cell: a = 4.924 Å, b = 10.782 Å, c = 6.053 Å, β = 90.15 °
Li ×2 at 0.0703 0.0861 0.2338
Li ×2 at 0.4173 0.9229 0.7591
Li ×2 at 0.5662 0.4155 0.7446
Co ×2 at 0.4140 0.6650 0.0179
Co ×2 at 0.0697 0.3328 0.4883
Si ×2 at 0.0895 0.3296 0.9934
Si ×2 at 0.4269 0.6634 0.5121
O ×2 at 0.9795 0.4007 0.2181
O ×2 at 0.0209 0.9030 0.2326
O ×2 at 0.4191 0.3352 0.9932
O ×2 at 0.9772 0.1902 0.9956
O ×2 at 0.4960 0.0877 0.7054
O ×2 at 0.5344 0.5916 0.7320
O ×2 at 0.0969 0.6801 0.5311
O ×2 at 0.4516 0.3081 0.4940
Volume 160.7 Å³ per formula unit, formation energy −2.335 eV/atom